Crystal structures (computed, machine-learned potential, ±0.03 eV/atom)

Na14Ca4Al4Si5S7O48
Space group P1 (No. 1), 246 atoms in the conventional cell
Cell: a = 8.804 Å, b = 15.707 Å, c = 21.494 Å, α = 88.56 °, β = 89.63 °, γ = 89.78 °
Na: neighbours 6 to 9 O at 2.16–3.05 Å
Ca: neighbours 5 to 8 O at 2.21–3.15 Å
Al: neighbours 4 to 6 O at 1.70–2.22 Å
Si: neighbours 4 O at 1.59–1.68 Å
S: neighbours 4 O at 1.44–1.52 Å
O: neighbours 0 to 1 Si at 1.59–1.68 Å, 0 to 4 Na at 2.16–3.05 Å, 0 to 2 Ca at 2.21–3.15 Å, 0 to 1 S at 1.44–1.52 Å, 0 to 1 Al at 1.70–2.22 Å
Volume 990.4 Å³ per formula unit, formation energy -2.512 eV/atom

NaCaAlSi2O7
Space group Cm (No. 8), 96 atoms in the conventional cell
Cell: a = 10.619 Å, b = 10.746 Å, c = 12.514 Å, β = 90.18 °
Na ×2 at 0.6246 0.5000 0.6636; neighbours 6 O at 2.24–2.85 Å
Na ×2 at 0.8490 0.0000 0.7419; neighbours 7 O at 2.34–2.98 Å, 1 Si at 2.62 Å
Na ×4 at 0.9730 0.6409 0.2991; neighbours 5 O at 2.25–2.77 Å
Ca ×4 at 0.4783 0.8439 0.7849; neighbours 5 O at 2.26–2.59 Å, 1 Si at 2.66 Å
Ca ×2 at 0.6256 0.5000 0.1619; neighbours 6 O at 2.23–2.74 Å, 1 Si at 2.69 Å
Ca ×2 at 0.8255 0.0000 0.2740; neighbours 7 O at 2.24–2.75 Å
Al ×4 at 0.7511 0.2347 0.0017; neighbours 4 O at 1.72–1.75 Å
Al ×4 at 0.7505 0.2325 0.4991; neighbours 4 O at 1.72–1.76 Å
Si ×4 at 0.5140 0.6376 0.3923; neighbours 4 O at 1.59–1.65 Å
Si ×2 at 0.8659 0.5000 0.0935; neighbours 4 O at 1.60–1.63 Å, 1 Ca at 2.69 Å
Si ×2 at 0.6414 0.0000 0.1196; neighbours 4 O at 1.60–1.64 Å
Si ×4 at 0.5117 0.6353 0.8960; neighbours 4 O at 1.60–1.66 Å, 1 Ca at 2.66 Å
Si ×2 at 0.8664 0.5000 0.5876; neighbours 4 O at 1.60–1.64 Å
Si ×2 at 0.6460 0.0000 0.6217; neighbours 4 O at 1.61–1.63 Å, 1 Na at 2.62 Å
O ×2 at 0.5323 0.5000 0.9573; neighbours 2 Si at 1.66 Å, 1 Ca at 2.74 Å
O ×4 at 0.1055 0.7576 0.9384; neighbours 1 Si at 1.61 Å, 1 Al at 1.75 Å, 1 Ca at 2.59 Å
O ×4 at 0.8704 0.8104 0.9144; neighbours 1 Si at 1.63 Å, 1 Al at 1.74 Å, 1 Ca at 2.59 Å, 1 Na at 2.98 Å
O ×2 at 0.8565 0.5000 0.7174; neighbours 1 Si at 1.63 Å, 2 Ca at 2.28 Å, 1 Na at 2.55 Å
O ×2 at 0.6147 0.0000 0.7486; neighbours 1 Si at 1.62 Å, 2 Ca at 2.26 Å, 1 Na at 2.49 Å
O ×4 at 0.5205 0.6337 0.7685; neighbours 1 Si at 1.60 Å, 2 Na at 2.24–2.34 Å, 1 Ca at 2.31 Å
O ×4 at 0.7274 0.1237 0.6000; neighbours 1 Si at 1.61 Å, 1 Al at 1.74 Å, 1 Na at 2.56 Å
O ×4 at 0.8005 0.6247 0.5449; neighbours 1 Si at 1.60 Å, 1 Al at 1.72 Å, 1 Na at 2.74 Å
O ×2 at 0.5151 0.0000 0.5529; neighbours 2 Si at 1.63 Å
O ×2 at 0.5447 0.5000 0.4457; neighbours 2 Si at 1.65 Å, 1 Na at 2.85 Å
O ×4 at 0.1049 0.7567 0.4365; neighbours 1 Si at 1.59 Å, 1 Al at 1.75 Å, 1 Na at 2.54 Å
O ×4 at 0.8642 0.8334 0.4136; neighbours 1 Si at 1.64 Å, 1 Al at 1.76 Å, 1 Ca at 2.53 Å, 1 Na at 2.77 Å
O ×2 at 0.8430 0.5000 0.2197; neighbours 1 Si at 1.60 Å, 2 Na at 2.27 Å, 1 Ca at 2.42 Å
O ×2 at 0.6170 0.0000 0.2459; neighbours 1 Si at 1.60 Å, 1 Ca at 2.24 Å, 2 Na at 2.25 Å
O ×4 at 0.5144 0.6299 0.2637; neighbours 1 Si at 1.61 Å, 2 Ca at 2.23–2.45 Å, 1 Na at 2.54 Å
O ×4 at 0.7303 0.1199 0.0971; neighbours 1 Si at 1.62 Å, 1 Al at 1.73 Å, 1 Ca at 2.75 Å
O ×4 at 0.7881 0.6191 0.0488; neighbours 1 Si at 1.62 Å, 1 Al at 1.72 Å, 1 Ca at 2.58 Å
O ×2 at 0.5107 0.0000 0.0497; neighbours 2 Si at 1.63 Å
Volume 178.5 Å³ per formula unit, formation energy -3.070 eV/atom

NaCaAlSi2O7
Space group P-42_1m (No. 113), 48 atoms in the conventional cell
Cell: a = 7.657 Å, c = 12.635 Å
Na ×4 at 0.8625 0.6375 0.8040; neighbours 5 O at 2.27–2.59 Å
Ca ×4 at 0.3454 0.8454 0.7123; neighbours 5 O at 2.27–2.54 Å, 1 Si at 2.65 Å
Al ×2 at 0.5000 0.5000 0.5000; neighbours 4 O at 1.74 Å
Al ×2 at 0.5000 0.5000 0.0000; neighbours 4 O at 1.74 Å
Si ×4 at 0.1393 0.6393 0.1077; neighbours 4 O at 1.60–1.65 Å
Si ×4 at 0.6353 0.8647 0.3953; neighbours 4 O at 1.60–1.64 Å, 1 Ca at 2.65 Å
O ×2 at 0.0000 0.5000 0.5463; neighbours 2 Si at 1.64 Å
O ×8 at 0.6610 0.3968 0.5744; neighbours 1 Si at 1.62 Å, 1 Al at 1.74 Å, 1 Ca at 2.54 Å
O ×4 at 0.6277 0.8723 0.7639; neighbours 1 Si at 1.63 Å, 2 Ca at 2.27 Å, 1 Na at 2.59 Å
O ×4 at 0.1333 0.6333 0.7316; neighbours 1 Si at 1.60 Å, 2 Na at 2.27 Å, 1 Ca at 2.31 Å
O ×8 at 0.4070 0.3369 0.9229; neighbours 1 Si at 1.60 Å, 1 Al at 1.74 Å, 1 Na at 2.56 Å
O ×2 at 0.5000 0.0000 0.9445; neighbours 2 Si at 1.65 Å
Volume 185.2 Å³ per formula unit, formation energy -3.065 eV/atom